# FeH8P2O10 polymorphs (computed, from a machine-learned potential, ±3 kcal/mol)

a) P2_1/c, 192.4 Å³ per formula unit, relative energy 11.7 kcal/mol
   Fe: 6 O at 2.07–2.15 Å
   P: 4 O at 1.49–1.58 Å
   H: 1 O at 0.97–1.00 Å
   O: 0 to 1 P at 1.49–1.58 Å, 0 to 1 Fe at 2.07–2.15 Å, 0 to 2 H at 0.97–1.00 Å
b) P2_1/c, 190.4 Å³ per formula unit, relative energy 0.0 kcal/mol
   Fe: 6 O at 2.10–2.16 Å
   P: 4 O at 1.50–1.57 Å
   H: 1 O at 0.98–1.00 Å
   O: 0 to 1 P at 1.50–1.57 Å, 0 to 1 Fe at 2.10–2.16 Å, 0 to 2 H at 0.98–1.00 Å